# Crystal structures of LiCu2H2BP2O10 (computed, ±7 meV/atom)

1) P2_12_12_1, 181.5 Å³ per formula unit, energy above the lowest 0 meV/atom
   Li: 4 O at 1.90–2.02 Å
   Cu: 5 O at 1.91–2.45 Å
   B: 4 O at 1.45–1.47 Å
   P: 4 O at 1.52–1.56 Å
   H: 1 O at 0.97 Å
   O: 0 to 1 P at 1.52–1.56 Å, 0 to 2 Cu at 1.91–2.45 Å, 0 to 1 Li at 1.90–2.02 Å, 0 to 1 H at 0.97 Å, 0 to 1 B at 1.45–1.47 Å

2) C2/c, 170.9 Å³ per formula unit, energy above the lowest 4 meV/atom
   Li: 6 O at 2.05–2.25 Å
   Cu: 5 O at 1.94–2.30 Å
   B: 4 O at 1.47 Å
   P: 4 O at 1.52–1.56 Å
   H: 1 O at 0.97 Å
   O: 0 to 1 B at 1.47 Å, 0 to 1 P at 1.52–1.56 Å, 0 to 2 Cu at 1.94–2.30 Å, 0 to 1 Li at 2.05–2.25 Å, 0 to 1 H at 0.97 Å

# Crystal structures of LiCu2S3O12

1) P-1, 209.7 Å³ per formula unit, energy above the lowest 6 meV/atom; a = 8.251 Å, b = 8.308 Å, c = 8.348 Å, α = 61.0 °, β = 61.3 °, γ = 89.6 °
   Li: 6 O at 2.14–2.37 Å
   Cu: 6 O at 1.93–2.28 Å
   S: 4 O at 1.43–1.50 Å
   O: 1 S at 1.43–1.50 Å, 1 Cu at 1.93–2.28 Å, 0 to 1 Li at 2.14–2.37 Å

2) P2_1/c, 204.0 Å³ per formula unit, energy above the lowest 0 meV/atom; a = 8.070 Å, b = 8.408 Å, c = 14.344 Å, β = 123.0 °
   Li: 4 O at 1.93–1.99 Å
   Cu: 6 O at 1.93–2.37 Å
   S: 4 O at 1.43–1.49 Å
   O: 1 S at 1.43–1.49 Å, 1 Cu at 1.93–2.37 Å, 0 to 1 Li at 1.93–1.99 Å

# Crystal structures of LiCu2Zn

A) Cm, 50.6 Å³ per formula unit, energy above the lowest 7 meV/atom; a = 8.776 Å, b = 2.615 Å, c = 4.478 Å, β = 100.3 °
   Li (0.628, 0.000, 0.763): 7 Cu at 2.55–2.64 Å, 2 Li at 2.62 Å, 3 Zn at 2.62–2.74 Å
   Zn (0.367, 0.500, 0.486): 7 Cu at 2.57–2.63 Å, 2 Zn at 2.62 Å, 3 Li at 2.62–2.74 Å
   Cu (0.622, 0.500, 0.254): 4 Li at 2.56–2.62 Å, 5 Cu at 2.56–2.74 Å, 3 Zn at 2.57–2.63 Å
   Cu (0.383, 0.000, 0.997): 3 Li at 2.55–2.64 Å, 5 Cu at 2.56–2.74 Å, 4 Zn at 2.58–2.61 Å
B) Fm-3m, 50.1 Å³ per formula unit, energy above the lowest 0 meV/atom; a = 5.851 Å
   Li (0.000, 0.000, 0.000): 8 Cu at 2.53 Å, 6 Zn at 2.93 Å
   Zn (0.500, 0.000, 0.000): 8 Cu at 2.53 Å, 6 Li at 2.93 Å
   Cu (0.750, 0.250, 0.750): 4 Li at 2.53 Å, 4 Zn at 2.53 Å, 6 Cu at 2.93 Å

# Crystal structures of LiCu3

A) P6_3/mmc, 47.6 Å³ per formula unit, energy above the lowest 10 meV/atom; a = 5.101 Å, c = 4.221 Å
   Li (0.333, 0.667, 0.750): 12 Cu at 2.55–2.58 Å
   Cu (0.166, 0.331, 0.250): 8 Cu at 2.54–2.57 Å, 4 Li at 2.55–2.58 Å

B) Pm-3m, 47.3 Å³ per formula unit, energy above the lowest 5 meV/atom; a = 3.617 Å
   Li (0.000, 0.000, 0.000): 12 Cu at 2.56 Å
   Cu (0.500, 0.000, 0.500): 8 Cu at 2.56 Å, 4 Li at 2.56 Å

C) Fm-3m, 47.8 Å³ per formula unit, energy above the lowest 22 meV/atom; a = 5.759 Å
   Li (0.000, 0.000, 0.500): 14 Cu at 2.49–2.88 Å
   Cu (0.250, 0.250, 0.750): 10 Cu at 2.49–2.88 Å, 4 Li at 2.49 Å
   Cu (0.000, 0.000, 0.000): 8 Cu at 2.49 Å, 6 Li at 2.88 Å

D) I4/mmm, 47.4 Å³ per formula unit, energy above the lowest 0 meV/atom; a = 3.608 Å, c = 7.285 Å
   Li (0.500, 0.500, 0.500): 12 Cu at 2.55 Å
   Cu (0.000, 0.500, 0.250): 8 Cu at 2.55 Å, 4 Li at 2.56 Å
   Cu (0.500, 0.500, 0.000): 4 Li at 2.55 Å, 8 Cu at 2.56 Å